# Solid-state reactions, energies at 0 K (computed)

6 RbCl + Lu2S3 → 3 Rb2S + 2 LuCl3
Formation energies (eV): RbCl −4.519; Lu2S3 −11.690; Rb2S −3.636; LuCl3 −9.879.
ΔE = 3×(−3.636) + 2×(−9.879) − 6×(−4.519) − 1×(−11.690) ≈ 8.14 ± 0.4 eV

3 CdSe + 2 NdI3 → 3 CdI2 + Nd2Se3
Formation energies (eV): CdSe −1.506; NdI3 −6.155; CdI2 −2.130; Nd2Se3 −11.027.
ΔE = 3×(−2.130) + 1×(−11.027) − 3×(−1.506) − 2×(−6.155) ≈ −0.59 ± 0.4 eV

4 LuN + 3 ZrTe2 → 2 Lu2Te3 + Zr3N4
Formation energies (eV): LuN −4.0072; ZrTe2 −3.0795; Lu2Te3 −7.8880; Zr3N4 −11.7838.
ΔE = 2×(−7.8880) + 1×(−11.7838) − 4×(−4.0072) − 3×(−3.0795) ≈ −2.29 ± 0.6 eV

3 CdF2 + 2 YCl3 → 3 CdCl2 + 2 YF3
Formation energies (eV): CdF2 −7.31; YCl3 −10.55; CdCl2 −4.09; YF3 −17.97.
ΔE = 3×(−4.09) + 2×(−17.97) − 3×(−7.31) − 2×(−10.55) = −5.18 ± 0.12 eV

---

Na2O + SrCl2 → 2 NaCl + SrO   -40 ± 2 kcal/mol
2 ZnTe + HfCl4 → 2 ZnCl2 + HfTe2   26 ± 6 kcal/mol

---

LiF + AgCl → LiCl + AgF   133 ± 3 kJ/mol
2 AlI3 + La2O3 → Al2O3 + 2 LaI3   -634 ± 20 kJ/mol
3 MgTe + 2 AlI3 → 3 MgI2 + Al2Te3   -147 ± 40 kJ/mol
Ca3N2 + Ga2Te3 → 3 CaTe + 2 GaN   -756 ± 30 kJ/mol
3 ZnTe + 2 LuCl3 → 3 ZnCl2 + Lu2Te3   237 ± 40 kJ/mol
2 NaI + BeTe → Na2Te + BeI2   156 ± 17 kJ/mol

---

RbF + AgI → RbI + AgF
Formation energies (kJ/mol): RbF -557.6; AgI -62.3; RbI -333.5; AgF -204.1.
ΔE = 1×(-333.5) + 1×(-204.1) − 1×(-557.6) − 1×(-62.3) ≈ 82 ± 3 kJ/mol

Rb2S + 2 CsI → 2 RbI + Cs2S
Formation energies (kJ/mol): Rb2S -350.8; CsI -348.2; RbI -333.5; Cs2S -361.1.
ΔE = 2×(-333.5) + 1×(-361.1) − 1×(-350.8) − 2×(-348.2) ≈ 19 ± 15 kJ/mol

Mg3N2 + Sc2Se3 → 3 MgSe + 2 ScN
Formation energies (kJ/mol): Mg3N2 -438; Sc2Se3 -950; MgSe -294; ScN -412.
ΔE = 3×(-294) + 2×(-412) − 1×(-438) − 1×(-950) = -318 ± 30 kJ/mol

3 ZnF2 + 2 NdI3 → 3 ZnI2 + 2 NdF3
Formation energies (kJ/mol): ZnF2 -772.5; NdI3 -593.9; ZnI2 -217.1; NdF3 -1699.1.
ΔE = 3×(-217.1) + 2×(-1699.1) − 3×(-772.5) − 2×(-593.9) ≈ -544 ± 12 kJ/mol

---

CaSe + ZnBr2 = CaBr2 + ZnSe   -83 ± 14 kJ/mol
3 CaF2 + 2 LuCl3 = 3 CaCl2 + 2 LuF3   -165 ± 12 kJ/mol
3 Na2O + 2 LuCl3 = 6 NaCl + Lu2O3   -1246 ± 30 kJ/mol

---

3 MgSe + 2 GdCl3 ⟶ 3 MgCl2 + Gd2Se3   -62 ± 40 kJ/mol
Rb2Se + SrBr2 ⟶ 2 RbBr + SrSe   -165 ± 17 kJ/mol
2 CsI + CaCl2 ⟶ 2 CsCl + CaI2   72 ± 5 kJ/mol
CaSe + ZnCl2 ⟶ CaCl2 + ZnSe   -112 ± 14 kJ/mol
2 AgI + SrSe ⟶ Ag2Se + SrI2   -25 ± 17 kJ/mol
4 AgI + ZrTe2 ⟶ 2 Ag2Te + ZrI4   -18 ± 30 kJ/mol
BeCl2 + SrTe ⟶ BeTe + SrCl2   -54 ± 14 kJ/mol
4 CsF + ZrI4 ⟶ 4 CsI + ZrF4   -592 ± 9 kJ/mol
3 BeI2 + Cd3N2 ⟶ Be3N2 + 3 CdI2   -816 ± 50 kJ/mol
3 CaO + Y2S3 ⟶ 3 CaS + Y2O3   -268 ± 20 kJ/mol